# Crystal structure (computed, machine-learned potential, ±3 kJ/mol per atom)

RhN6O6
Space group P2_1/c (No. 14), 52 atoms in the conventional cell
Cell: a = 7.351 Å, b = 12.255 Å, c = 11.202 Å, β = 114.94 °
Rh ×4 at 0.0901 0.8400 0.7412; neighbours 4 N at 1.73–2.12 Å
N ×4 at 0.3839 0.5350 0.5899; neighbours 2 O at 1.19 Å
N ×4 at 0.6547 0.3110 0.6931; neighbours 1 Rh at 1.74 Å
N ×4 at 0.0020 0.8240 0.8625; neighbours 1 Rh at 1.74 Å
N ×4 at 0.0669 0.0045 0.6776; neighbours 2 O at 1.21 Å, 1 Rh at 2.12 Å
N ×4 at 0.5105 0.3732 0.9242; neighbours 2 O at 1.19 Å
N ×4 at 0.0519 0.2687 0.9008; neighbours 1 Rh at 1.73 Å
O ×4 at 0.9474 0.0629 0.6950; neighbours 1 N at 1.21 Å
O ×4 at 0.1755 0.0287 0.6248; neighbours 1 N at 1.21 Å
O ×4 at 0.4984 0.8813 0.4723; neighbours 1 N at 1.19 Å
O ×4 at 0.6432 0.1180 0.8641; neighbours 1 N at 1.19 Å
O ×4 at 0.4080 0.4055 0.8158; neighbours 1 N at 1.19 Å
O ×4 at 0.2768 0.4718 0.5095; neighbours 1 N at 1.20 Å
Volume 228.8 Å³ per formula unit, formation energy 1103 kJ/mol